# Crystal structures (computed, ±0.05 eV per atom)

Ca2TaN3
Space group Cmce (No. 64), 48 atoms in the conventional cell
Cell: a = 5.771 Å, b = 11.074 Å, c = 11.649 Å
Ca ×8 at 0.0000 0.4638 0.1478
Ca ×8 at 0.0000 0.1285 0.0786
Ta ×8 at 0.0000 0.2476 0.3413
N ×8 at 0.0000 0.1584 0.4798
N ×8 at 0.0000 0.4209 0.3625
N ×8 at 0.7500 0.1775 0.2500
Volume 93.1 Å³ per formula unit, formation energy -7.27 eV per formula unit

Er2Pt6B
Space group P4/mmm (No. 123), 9 atoms in the conventional cell
Cell: a = 4.233 Å, c = 7.993 Å
Er ×2 at 0.5000 0.5000 0.7414
B ×1 at 0.0000 0.0000 0.0000
Pt ×2 at 0.0000 0.0000 0.7368
Pt ×2 at 0.0000 0.5000 0.0000
Pt ×2 at 0.0000 0.5000 0.5000
Volume 143.2 Å³ per formula unit, formation energy -8.30 eV per formula unit
Same arrangement of atoms: Er2Pd6B

PrYAl4
Space group F-43m (No. 216), 24 atoms in the conventional cell
Cell: a = 7.927 Å
Pr ×4 at 0.5000 0.0000 0.5000
Y ×4 at 0.7500 0.2500 0.2500
Al ×16 at 0.6250 0.1250 0.8750
Volume 124.5 Å³ per formula unit, formation energy -3.37 eV per formula unit
Same arrangement of atoms: TbDyAl4, CeSmFe4, SmPt4In, LaCeOs4

CrTiO4
Space group Cm (No. 8), 12 atoms in the conventional cell
Cell: a = 10.152 Å, b = 3.699 Å, c = 3.723 Å, β = 110.87 °
Ti ×2 at 0.2521 0.0000 0.7589
Cr ×2 at 0.0007 0.0000 0.9777
O ×2 at 0.4618 0.0000 0.9882
O ×2 at 0.2952 0.5000 0.7770
O ×2 at 0.0353 0.0000 0.5452
O ×2 at 0.2034 0.0000 0.2030
Volume 65.3 Å³ per formula unit, formation energy -15.39 eV per formula unit

Pb3SO6
Space group P-1 (No. 2), 20 atoms in the conventional cell
Cell: a = 5.734 Å, b = 7.122 Å, c = 8.008 Å, α = 101.93 °, β = 90.76 °, γ = 91.96 °
Pb ×2 at 0.7439 0.6053 0.4169
Pb ×2 at 0.2509 0.9179 0.6264
Pb ×2 at 0.2366 0.7767 0.1539
S ×2 at 0.2680 0.2988 0.1416
O ×2 at 0.0798 0.4400 0.1729
O ×2 at 0.5059 0.5936 0.8425
O ×2 at 0.9950 0.8279 0.3784
O ×2 at 0.2547 0.1797 0.2752
O ×2 at 0.4948 0.8198 0.3808
O ×2 at 0.2388 0.1731 0.9728
Volume 159.8 Å³ per formula unit, formation energy -14.30 eV per formula unit

Tl2SiSe3
Space group P-1 (No. 2), 12 atoms in the conventional cell
Cell: a = 6.766 Å, b = 6.819 Å, c = 8.685 Å, α = 111.04 °, β = 91.50 °, γ = 113.78 °
Tl ×2 at 0.6763 0.2590 0.9006
Tl ×2 at 0.9375 0.1113 0.3276
Si ×2 at 0.4532 0.5655 0.6798
Se ×2 at 0.2815 0.2418 0.0902
Se ×2 at 0.1111 0.4767 0.7274
Se ×2 at 0.5330 0.7685 0.5074
Volume 167.7 Å³ per formula unit, formation energy -2.96 eV per formula unit